Relaxed crystal structures (computed, machine-learned potential, ±0.05 eV/atom)

### Li4Ti9O20
Space group P1 (No. 1), 66 atoms in the conventional cell
Cell: a = 5.870 Å, b = 5.886 Å, c = 24.331 Å, α = 90.03 °, β = 96.92 °, γ = 119.88 °
Li: neighbours 4 to 6 O at 1.93–2.17 Å
Ti: neighbours 6 O at 1.73–2.21 Å, 0 to 2 Ti at 2.88–2.90 Å
O: neighbours 2 to 3 Ti at 1.73–2.21 Å, 0 to 2 Li at 1.93–2.17 Å
Volume 360.9 Å³ per formula unit, formation energy -3.062 eV/atom

---

### Ca3Bi2
Space group C2/m (No. 12), 10 atoms in the conventional cell
Cell: a = 16.109 Å, b = 4.748 Å, c = 5.928 Å, β = 111.24 °
Ca ×4 at 0.2177 0.0000 0.7183; neighbours 4 Bi at 3.16 Å, 5 Ca at 3.92–4.24 Å
Ca ×2 at 0.0000 0.5000 0.0000; neighbours 4 Bi at 3.20 Å, 2 Ca at 4.24 Å
Bi ×4 at 0.3571 0.5000 0.8553; neighbours 6 Ca at 3.16–3.20 Å
Volume 211.3 Å³ per formula unit, formation energy -0.821 eV/atom

---

### SrAgAs
Space group P6_3/mmc (No. 194), 6 atoms in the conventional cell
Cell: a = 4.509 Å, c = 8.256 Å
Sr ×2 at 0.0000 0.0000 0.5000; neighbours 6 As at 3.32 Å, 6 Ag at 3.32 Å, 8 Sr at 4.13–4.51 Å
Ag ×2 at 0.3333 0.6667 0.7500; neighbours 3 As at 2.60 Å, 6 Sr at 3.32 Å
As ×2 at 0.6667 0.3333 0.7500; neighbours 3 Ag at 2.60 Å, 6 Sr at 3.32 Å
Volume 72.7 Å³ per formula unit, formation energy -0.891 eV/atom
Same arrangement of atoms: UCuSi, EuCuSb, CeIrAl, CeCuSi

---

### V4OF11
Space group P1 (No. 1), 16 atoms in the conventional cell
Cell: a = 5.077 Å, b = 5.326 Å, c = 7.330 Å, α = 85.79 °, β = 89.40 °, γ = 89.92 °
V ×1 at 0.5128 0.4995 0.4779; neighbours 1 O at 1.63 Å, 5 F at 1.94–2.01 Å
V ×1 at 0.4988 0.5004 0.9949; neighbours 5 F at 1.90–1.94 Å, 1 O at 2.02 Å
V ×1 at 0.0016 0.9992 0.5034; neighbours 6 F at 1.91–1.96 Å
V ×1 at 0.9992 0.0004 0.0012; neighbours 6 F at 1.89–1.96 Å
O ×1 at 0.5921 0.4992 0.2623; neighbours 2 V at 1.63–2.02 Å
F ×1 at 0.8856 0.0000 0.2498; neighbours 2 V at 1.91–1.96 Å
F ×1 at 0.8064 0.6941 0.5577; neighbours 2 V at 1.92–1.94 Å
F ×1 at 0.8085 0.3082 0.9457; neighbours 2 V at 1.92 Å
F ×1 at 0.6874 0.8062 0.9441; neighbours 2 V at 1.90–1.96 Å
F ×1 at 0.6979 0.1939 0.5608; neighbours 2 V at 1.92–1.94 Å
F ×1 at 0.3966 0.4990 0.7405; neighbours 2 V at 1.94–2.01 Å
F ×1 at 0.3056 0.8074 0.4462; neighbours 2 V at 1.91–1.95 Å
F ×1 at 0.3094 0.1966 0.0565; neighbours 2 V at 1.91–1.95 Å
F ×1 at 0.1899 0.6918 0.0535; neighbours 2 V at 1.92 Å
F ×1 at 0.1923 0.3060 0.4503; neighbours 2 V at 1.91–1.95 Å
F ×1 at 0.1158 0.9982 0.7553; neighbours 2 V at 1.89–1.94 Å
Volume 197.7 Å³ per formula unit, formation energy -3.089 eV/atom